Crystal structures (computed, from a machine-learned potential, ±1.2 kcal/mol per atom)

Rb3Mn3P3O10F7
Space group Cc (No. 9), 104 atoms in the conventional cell
Cell: a = 15.095 Å, b = 8.770 Å, c = 12.132 Å, β = 114.27 °
Rb ×4 at 0.8211 0.2797 0.0710
Rb ×4 at 0.1190 0.1887 0.0659
Rb ×4 at 0.9376 0.7828 0.0777
Mn ×4 at 0.3263 0.4477 0.3025
Mn ×4 at 0.0798 0.4620 0.3116
Mn ×4 at 0.7083 0.3289 0.3051
P ×4 at 0.1372 0.5774 0.1042
P ×4 at 0.0310 0.0823 0.2841
P ×4 at 0.8677 0.5797 0.2957
O ×4 at 0.1560 0.7439 0.1466
O ×4 at 0.2330 0.4882 0.1432
O ×4 at 0.0694 0.5011 0.1534
O ×4 at 0.0849 0.5758 0.9674
O ×4 at 0.8207 0.7332 0.2550
O ×4 at 0.4350 0.5020 0.2475
O ×4 at 0.6004 0.4956 0.2467
O ×4 at 0.7944 0.4524 0.2561
O ×4 at 0.9503 0.5528 0.2587
O ×4 at 0.0207 0.2469 0.2468
F ×4 at 0.9125 0.9084 0.4567
F ×4 at 0.2086 0.3963 0.3580
F ×4 at 0.9126 0.5817 0.4361
F ×4 at 0.1334 0.6939 0.3543
F ×4 at 0.7639 0.4017 0.4590
F ×4 at 0.0786 0.0821 0.4264
F ×4 at 0.3152 0.6513 0.3474
Volume 366.0 Å³ per formula unit, formation energy -1605 kcal/mol

Al11H2NO17
Space group Cmcm (No. 63), 124 atoms in the conventional cell
Cell: a = 5.585 Å, b = 9.673 Å, c = 22.684 Å
Al ×8 at 0.0000 0.8330 0.4755
Al ×16 at 0.2489 0.0832 0.3941
Al ×8 at 0.0000 0.3316 0.3940
Al ×4 at 0.5000 0.0000 0.5000
Al ×8 at 0.0000 0.8333 0.3280
H ×4 at 0.0000 0.2618 0.2500
H ×4 at 0.0000 0.9731 0.2500
N ×4 at 0.0000 0.1554 0.2500
O ×16 at 0.7520 0.2481 0.3553
O ×8 at 0.0000 0.9993 0.3579
O ×8 at 0.5000 0.9989 0.3597
O ×4 at 0.0000 0.8701 0.2500
O ×16 at 0.7346 0.9207 0.4510
O ×8 at 0.0000 0.6568 0.4503
O ×8 at 0.0000 0.1672 0.4448
Volume 306.4 Å³ per formula unit, formation energy -2140 kcal/mol

SrHI
Space group P4/nmm (No. 129), 6 atoms in the conventional cell, origin choice 2
Cell: a = 4.260 Å, c = 8.442 Å
Sr ×2 at 0.7500 0.7500 0.1549
H ×2 at 0.2500 0.7500 0.0000
I ×2 at 0.7500 0.7500 0.6683
Volume 76.6 Å³ per formula unit, formation energy -95 kcal/mol

Ca2MnGaO5
Space group Pnma (No. 62), 36 atoms in the conventional cell
Cell: a = 5.262 Å, b = 15.165 Å, c = 5.471 Å
Ca ×8 at 0.0185 0.3894 0.0231
Mn ×4 at 0.0000 0.5000 0.5000
Ga ×4 at 0.5470 0.2500 0.9359
O ×8 at 0.4675 0.1444 0.0708
O ×4 at 0.4017 0.2500 0.6211
O ×8 at 0.2681 0.4861 0.7308
Volume 109.2 Å³ per formula unit, formation energy -567 kcal/mol

Y2CdIn
Space group Amm2 (No. 38), 8 atoms in the conventional cell
Cell: a = 4.701 Å, b = 3.798 Å, c = 11.860 Å
Y ×2 at 0.5000 0.0000 0.7197
Y ×2 at 0.0000 0.0000 0.0312
Cd ×2 at 0.0000 0.5000 0.7995
In ×2 at 0.5000 0.5000 0.9499
Volume 105.9 Å³ per formula unit, formation energy -43 kcal/mol

Rb8Hg3Ge43
Space group R32 (No. 155), 162 atoms in the conventional cell
Cell: a = 15.355 Å, c = 18.786 Å
Rb ×6 at 0.0000 0.0000 0.2506
Rb ×9 at 0.7436 0.0000 0.5000
Rb ×9 at 0.9099 0.3333 0.3333
Hg ×9 at 0.5824 0.9158 0.6667
Ge ×18 at 0.8584 0.8361 0.3920
Ge ×18 at 0.8070 0.4971 0.4439
Ge ×18 at 0.8471 0.2713 0.5223
Ge ×18 at 0.2424 0.1785 0.3141
Ge ×6 at 0.0000 0.0000 0.4350
Ge ×6 at 0.0000 0.0000 0.0679
Ge ×18 at 0.2449 0.1225 0.1900
Ge ×18 at 0.7549 0.8783 0.3125
Ge ×9 at 0.7490 0.7490 0.5000
Volume 1278.6 Å³ per formula unit, formation energy -142 kcal/mol

Zn2Ti2SnO7
Space group Cmc2_1 (No. 36), 48 atoms in the conventional cell
Cell: a = 14.122 Å, b = 7.019 Å, c = 6.583 Å
Ti ×8 at 0.6157 0.1322 0.1221
Zn ×8 at 0.6974 0.4976 0.3749
Sn ×4 at 0.0000 0.8202 0.5883
O ×4 at 0.5000 0.9867 0.1151
O ×8 at 0.6104 0.2766 0.3516
O ×8 at 0.6165 0.2776 0.9059
O ×8 at 0.7291 0.0102 0.1258
Volume 163.1 Å³ per formula unit, formation energy -659 kcal/mol

Li2PdF6
Space group P4_2/mnm (No. 136), 18 atoms in the conventional cell
Cell: a = 4.582 Å, c = 8.939 Å
Li ×4 at 0.5000 0.5000 0.3367
Pd ×2 at 0.0000 0.0000 0.5000
F ×8 at 0.8065 0.1935 0.6591
F ×4 at 0.2076 0.7924 0.0000
Volume 93.8 Å³ per formula unit, formation energy -452 kcal/mol
Same arrangement of atoms: Ba2SrI6, Lu2TeO6, Y2TeO6, Ho2TeO6